Relaxed crystal structure (calculated, ±0.03 eV per atom)

CdO
Space group Fm-3m (No. 225), 8 atoms in the conventional cell
Cell: a = 4.672 Å
Cd ×4 at 0.0000 0.0000 0.0000
O ×4 at 0.5000 0.0000 0.0000
Volume 25.5 Å³ per formula unit, formation energy −2.66 eV per formula unit